# Crystal structures (calculated, from a machine-learned potential, ±1.2 kcal/mol per atom)

### Nb2Tc
Space group Fmmm (No. 69), 12 atoms in the conventional cell
Cell: a = 3.200 Å, b = 4.620 Å, c = 13.400 Å
Nb ×8 at 0.0000 0.0000 0.8388
Tc ×4 at 0.5000 0.0000 0.0000
Volume 49.5 Å³ per formula unit, formation energy -11 kcal/mol

### TiNbTc2
Space group Fm-3m (No. 225), 16 atoms in the conventional cell
Cell: a = 6.256 Å
Ti ×4 at 0.5000 0.5000 0.0000
Nb ×4 at 0.5000 0.0000 0.0000
Tc ×8 at 0.7500 0.2500 0.7500
Volume 61.2 Å³ per formula unit, formation energy -43 kcal/mol
Same arrangement of atoms: FeRu2Sn, BeCrFe2, Dy2IrPd, ScRh2Ge

### NbVTc2
Space group Fm-3m (No. 225), 16 atoms in the conventional cell
Cell: a = 6.189 Å
Nb ×4 at 0.0000 0.5000 0.0000
V ×4 at 0.5000 0.5000 0.0000
Tc ×8 at 0.7500 0.2500 0.7500
Volume 59.3 Å³ per formula unit, formation energy -35 kcal/mol
Same arrangement of atoms: HfRu2Al, TiCo2Al, Lu2RuPd, ZrCo2Sn

### Nb2VTc
Space group Fm-3m (No. 225), 16 atoms in the conventional cell
Cell: a = 6.316 Å
Nb ×8 at 0.2500 0.7500 0.7500
V ×4 at 0.0000 0.0000 0.5000
Tc ×4 at 0.0000 0.0000 0.0000
Volume 63.0 Å³ per formula unit, formation energy -20 kcal/mol
Same arrangement of atoms: LiCuCd2, LiPdCd2, ScTaFe2, Lu2OsCu

### Nb2WTc
Space group Pm (No. 6), 4 atoms in the conventional cell
Cell: a = 2.791 Å, b = 4.497 Å, c = 5.268 Å, β = 100.40 °
Nb ×1 at 0.3756 0.0000 0.4969
Nb ×1 at 0.1207 0.5000 0.7534
Tc ×1 at 0.8758 0.0000 0.0015
W ×1 at 0.6280 0.5000 0.2482
Volume 65.0 Å³ per formula unit, formation energy -12 kcal/mol

### ZrNbTc2
Space group Fm-3m (No. 225), 16 atoms in the conventional cell
Cell: a = 6.421 Å
Zr ×4 at 0.5000 0.5000 0.5000
Nb ×4 at 0.0000 0.0000 0.0000
Tc ×8 at 0.7500 0.7500 0.7500
Volume 66.2 Å³ per formula unit, formation energy -38 kcal/mol
Same arrangement of atoms: YPd2Pb, Mg2PdZn, Y2RuCu, LiIr2Ge

### Nb3Te
Space group Pm-3n (No. 223), 8 atoms in the conventional cell
Cell: a = 5.233 Å
Nb ×6 at 0.0000 0.2500 0.5000
Te ×2 at 0.0000 0.0000 0.0000
Volume 71.7 Å³ per formula unit, formation energy -25 kcal/mol
Same arrangement of atoms: Cr3Rh, V3Sn, V3Pd, V3Ni

### Nb7Te6
Space group P-1 (No. 2), 52 atoms in the conventional cell
Cell: a = 10.362 Å, b = 10.762 Å, c = 10.996 Å, α = 109.91 °, β = 90.02 °, γ = 90.40 °
Nb ×2 at 0.6298 0.4384 0.2274
Nb ×2 at 0.2537 0.7492 0.0013
Nb ×2 at 0.4394 0.8795 0.8800
Nb ×2 at 0.1385 0.9321 0.8864
Nb ×2 at 0.9361 0.3766 0.8784
Nb ×2 at 0.6288 0.4382 0.8964
Nb ×2 at 0.5623 0.1251 0.7912
Nb ×2 at 0.2507 0.7479 0.6662
Nb ×2 at 0.0635 0.6316 0.7972
Nb ×2 at 0.7466 0.2509 0.6687
Nb ×2 at 0.4393 0.8790 0.5390
Nb ×2 at 0.1379 0.9321 0.5682
Nb ×2 at 0.9365 0.3683 0.5403
Nb ×2 at 0.6313 0.4393 0.5648
Te ×2 at 0.3002 0.0339 0.1012
Te ×2 at 0.9837 0.8197 0.0310
Te ×2 at 0.8080 0.5438 0.0992
Te ×2 at 0.4637 0.3069 0.0207
Te ×2 at 0.3119 0.0437 0.7641
Te ×2 at 0.0161 0.1820 0.6518
Te ×2 at 0.9589 0.8176 0.6895
Te ×2 at 0.8098 0.5416 0.7636
Te ×2 at 0.7001 0.9660 0.5783
Te ×2 at 0.5325 0.6941 0.6479
Te ×2 at 0.4644 0.3078 0.6839
Te ×2 at 0.1895 0.4611 0.5710
Volume 288.2 Å³ per formula unit, formation energy -153 kcal/mol